## Crystal structure (calculated, ±0.007 eV/atom)

### Ge
Space group Fmmm (No. 69), 16 atoms in the conventional cell
Cell: a = 5.171 Å, b = 5.725 Å, c = 9.999 Å
Ge ×8 at 0.5000 0.0000 0.2834; neighbours 4 Ge at 2.67 Å
Ge ×8 at 0.0000 0.7756 0.5000; neighbours 5 Ge at 2.57–2.68 Å
Volume 18.5 Å³ per formula unit, formation energy 0.295 eV/atom